## Relaxed crystal structures (calculated, ±1.2 kcal/mol per atom)

Er3OF10
Space group Fm-3m (No. 225), 112 atoms in the conventional cell
Cell: a = 11.377 Å
Er ×24 at 0.2405 0.0000 0.0000; neighbours 8 F at 2.16–2.32 Å
O ×8 at 0.7500 0.2500 0.7500
F ×48 at 0.5000 0.6646 0.6646; neighbours 2 Er at 2.16 Å
F ×32 at 0.6113 0.1113 0.6113; neighbours 3 Er at 2.32 Å
Volume 184.1 Å³ per formula unit, formation energy -1159 kcal/mol

Mg149Eu
Space group P-6m2 (No. 187), 150 atoms in the conventional cell
Cell: a = 15.929 Å, c = 15.578 Å
Eu ×1 at 0.6667 0.3333 0.5000; neighbours 12 Mg at 3.29 Å
Mg ×3 at 0.2667 0.5335 0.5000; neighbours 12 Mg at 3.16–3.19 Å
Mg ×3 at 0.0685 0.5342 0.5000; neighbours 12 Mg at 3.16–3.20 Å
Mg ×6 at 0.8718 0.5416 0.5000; neighbours 11 Mg at 3.10–3.37 Å, 1 Eu at 3.29 Å
Mg ×6 at 0.6671 0.7348 0.5000; neighbours 12 Mg at 3.10–3.20 Å
Mg ×3 at 0.8685 0.7371 0.5000; neighbours 12 Mg at 3.14–3.20 Å
Mg ×3 at 0.8674 0.9337 0.5000; neighbours 12 Mg at 3.14–3.20 Å
Mg ×6 at 0.5351 0.4649 0.6647; neighbours 12 Mg at 3.15–3.23 Å
Mg ×2 at 0.3333 0.6667 0.6665; neighbours 12 Mg at 3.18–3.20 Å
Mg ×12 at 0.1324 0.4662 0.6666; neighbours 12 Mg at 3.17–3.22 Å
Mg ×6 at 0.9338 0.8676 0.6676; neighbours 12 Mg at 3.16–3.19 Å
Mg ×6 at 0.1334 0.8666 0.6676; neighbours 12 Mg at 3.15–3.20 Å
Mg ×12 at 0.9350 0.6694 0.6679; neighbours 12 Mg at 3.15–3.22 Å
Mg ×6 at 0.7357 0.4714 0.6718; neighbours 11 Mg at 3.12–3.30 Å, 1 Eu at 3.29 Å
Mg ×6 at 0.4668 0.5332 0.8330; neighbours 12 Mg at 3.17–3.23 Å
Mg ×6 at 0.2667 0.5334 0.8330; neighbours 12 Mg at 3.18 Å
Mg ×6 at 0.8667 0.9333 0.8339; neighbours 12 Mg at 3.17 Å
Mg ×12 at 0.0671 0.3334 0.8340; neighbours 12 Mg at 3.16–3.19 Å
Mg ×6 at 0.8668 0.7336 0.8341; neighbours 12 Mg at 3.17–3.19 Å
Mg ×2 at 0.6667 0.3333 0.8341; neighbours 12 Mg at 3.16–3.20 Å
Mg ×12 at 0.8677 0.3335 0.8344; neighbours 12 Mg at 3.12–3.21 Å
Mg ×3 at 0.5331 0.4669 0.0000; neighbours 12 Mg at 3.17–3.19 Å
Mg ×3 at 0.7334 0.4668 0.0000; neighbours 12 Mg at 3.17–3.19 Å
Mg ×6 at 0.3335 0.4672 0.0000; neighbours 12 Mg at 3.17–3.19 Å
Mg ×1 at 0.3333 0.6667 0.0000; neighbours 12 Mg at 3.18 Å
Mg ×6 at 0.7333 0.6669 0.0000; neighbours 12 Mg at 3.16–3.19 Å
Mg ×3 at 0.1335 0.8665 0.0000; neighbours 12 Mg at 3.17–3.19 Å
Mg ×3 at 0.9334 0.8668 0.0000; neighbours 12 Mg at 3.17–3.19 Å
Volume 3423.4 Å³ per formula unit, formation energy 5 kcal/mol

Gd3Lu2Ga3O12
Space group Ia-3d (No. 230), 160 atoms in the conventional cell
Cell: a = 12.715 Å
Gd ×24 at 0.1250 0.0000 0.2500; neighbours 8 O at 2.41–2.48 Å
Lu ×16 at 0.0000 0.0000 0.0000; neighbours 6 O at 2.18 Å
Ga ×24 at 0.8750 0.5000 0.7500; neighbours 4 O at 1.85 Å
O ×96 at 0.0919 0.1896 0.2795; neighbours 1 Ga at 1.85 Å, 1 Lu at 2.18 Å, 2 Gd at 2.41–2.48 Å
Volume 256.9 Å³ per formula unit, formation energy -1538 kcal/mol

H9Te3Br13O4
Space group P1 (No. 1), 29 atoms in the conventional cell
Cell: a = 9.044 Å, b = 9.119 Å, c = 9.733 Å, α = 114.49 °, β = 114.33 °, γ = 95.83 °
Te ×1 at 0.6411 0.6451 0.2856; neighbours 5 Br at 2.49–2.99 Å
Te ×1 at 0.3601 0.3642 0.7208; neighbours 6 Br at 2.48–3.07 Å
Te ×1 at 0.7781 0.2283 0.0027; neighbours 6 Br at 2.50–3.03 Å
H ×1 at 0.0926 0.8283 0.9971; neighbours 1 O at 1.01 Å
H ×1 at 0.3011 0.9466 0.1055; neighbours 1 O at 1.01 Å
H ×1 at 0.1923 0.8402 0.8870; neighbours 1 O at 1.01 Å
H ×1 at 0.8268 0.8070 0.9452; neighbours 1 O at 0.96 Å
H ×1 at 0.9068 0.7134 0.0429; neighbours 1 O at 0.97 Å
H ×1 at 0.5525 0.1425 0.2688; neighbours 1 O at 0.96 Å
H ×1 at 0.2183 0.9209 0.7071; neighbours 1 O at 0.96 Å
H ×1 at 0.4911 0.1195 0.3868; neighbours 1 O at 0.97 Å
H ×1 at 0.1052 0.7324 0.6033; neighbours 1 O at 0.96 Å
Br ×1 at 0.8419 0.1664 0.2479; neighbours 1 Te at 2.53 Å
Br ×1 at 0.6078 0.9216 0.7671; neighbours 1 Te at 2.52 Å
Br ×1 at 0.7404 0.5664 0.5238; neighbours 1 Te at 2.55 Å
Br ×1 at 0.2204 0.0474 0.4882; neighbours 1 Te at 2.56 Å
Br ×1 at 0.0531 0.2050 0.0068; neighbours 1 Te at 2.50 Å
Br ×1 at 0.9533 0.6010 0.2599; neighbours 2 Te at 2.99 Å
Br ×1 at 0.6900 0.3326 0.7368; neighbours 2 Te at 2.96–2.97 Å
Br ×1 at 0.8038 0.9554 0.4927; neighbours 1 Te at 2.49 Å
Br ×1 at 0.3138 0.4631 0.5083; neighbours 1 Te at 2.48 Å
Br ×1 at 0.5429 0.7136 0.0014; neighbours 2 Te at 2.89 Å
Br ×1 at 0.4486 0.2638 0.0027; neighbours 2 Te at 3.03–3.07 Å
Br ×1 at 0.3632 0.6678 0.2805; neighbours 1 Te at 2.52 Å
Br ×1 at 0.0877 0.3918 0.7287; neighbours 1 Te at 2.53 Å
O ×1 at 0.9342 0.7964 0.0123; neighbours 2 H at 0.96 Å
O ×1 at 0.2044 0.8438 0.9959; neighbours 3 H at 1.01 Å
O ×1 at 0.4509 0.1052 0.2721; neighbours 2 H at 0.96 Å
O ×1 at 0.1852 0.8255 0.7197; neighbours 2 H at 0.96 Å
Volume 628.7 Å³ per formula unit, formation energy -455 kcal/mol

## Relaxed crystal structures (±0.7 kcal/mol per atom)

Er3S3OF
Space group I-4m2 (No. 119), 16 atoms in the conventional cell
Cell: a = 3.736 Å, c = 20.690 Å
Er ×2 at 0.5000 0.5000 0.5000
Er ×4 at 0.0000 0.0000 0.6857
S ×2 at 0.5000 0.5000 0.0000
S ×4 at 0.0000 0.0000 0.8708
O ×2 at 0.0000 0.5000 0.7500
F ×2 at 0.5000 0.0000 0.7500
Volume 144.4 Å³ per formula unit, formation energy -564 kcal/mol

ErSeO3F
Space group P2_1/c (No. 14), 24 atoms in the conventional cell
Cell: a = 6.525 Å, b = 6.844 Å, c = 7.136 Å, β = 99.25 °
Er ×4 at 0.1420 0.6388 0.8246
Se ×4 at 0.3528 0.1173 0.7895
O ×4 at 0.1769 0.1969 0.2818
O ×4 at 0.1756 0.5333 0.1497
O ×4 at 0.5108 0.3143 0.1383
F ×4 at 0.1672 0.8841 0.0243
Volume 78.6 Å³ per formula unit, formation energy -367 kcal/mol

Er4Si3O11F2
Space group P-1 (No. 2), 40 atoms in the conventional cell
Cell: a = 6.448 Å, b = 6.558 Å, c = 13.173 Å, α = 87.60 °, β = 85.73 °, γ = 60.83 °
Er ×2 at 0.7807 0.7867 0.4717
Er ×2 at 0.8207 0.3081 0.3294
Er ×2 at 0.9393 0.2746 0.0266
Er ×2 at 0.6742 0.6236 0.7974
Si ×2 at 0.4926 0.2502 0.9348
Si ×2 at 0.2321 0.1540 0.7833
Si ×2 at 0.7326 0.2702 0.5794
O ×2 at 0.7960 0.6757 0.3134
O ×2 at 0.7332 0.6651 0.9792
O ×2 at 0.0136 0.9390 0.3881
O ×2 at 0.9907 0.2875 0.8553
O ×2 at 0.4069 0.8390 0.4790
O ×2 at 0.5335 0.9042 0.1526
O ×2 at 0.4221 0.5454 0.3316
O ×2 at 0.6903 0.1113 0.2463
O ×2 at 0.8263 0.4074 0.4927
O ×2 at 0.2504 0.9057 0.0191
O ×2 at 0.5567 0.4989 0.1126
F ×2 at 0.0367 0.2682 0.1852
F ×2 at 0.7951 0.7421 0.6457
Volume 242.5 Å³ per formula unit, formation energy -1733 kcal/mol

Er3Si3O10F
Space group P2_1/c (No. 14), 68 atoms in the conventional cell
Cell: a = 7.283 Å, b = 11.065 Å, c = 11.850 Å, β = 120.35 °
Er ×4 at 0.1948 0.4021 0.4959
Er ×4 at 0.4056 0.2715 0.8109
Er ×4 at 0.2548 0.0309 0.5177
Si ×4 at 0.7157 0.0866 0.7407
Si ×4 at 0.8785 0.2443 0.1107
Si ×4 at 0.7139 0.0368 0.2082
O ×4 at 0.3500 0.0251 0.3626
O ×4 at 0.8501 0.0507 0.8927
O ×4 at 0.4863 0.1441 0.6960
O ×4 at 0.8878 0.3220 0.2320
O ×4 at 0.7136 0.3198 0.9830
O ×4 at 0.1048 0.2264 0.1197
O ×4 at 0.8038 0.1074 0.1224
O ×4 at 0.5055 0.3955 0.6920
O ×4 at 0.8965 0.0210 0.3618
O ×4 at 0.3466 0.4098 0.3712
F ×4 at 0.2435 0.2148 0.4393
Volume 206.0 Å³ per formula unit, formation energy -1439 kcal/mol

## Mixtures of solids and their lowest-energy products at 0 K

ErF3 + Rh: no products of lower energy found
LiF + AsF3: no products of lower energy found

ErF3 + EuF3: no products of lower energy found

HfS2 + Sn: no products of lower energy found

AgCl + Au: no products of lower energy found

Yb2O3 + Al2O3: no products of lower energy found